# Relaxed crystal structure (calculated, ±0.7 kcal/mol per atom)

### ZnCr3P3O13
Space group P2_1/m (No. 11), 40 atoms in the conventional cell
Cell: a = 7.240 Å, b = 6.187 Å, c = 10.318 Å, β = 100.38 °
Zn ×2 at 0.1259 0.2500 0.6475
Cr ×2 at 0.8644 0.7500 0.7025
Cr ×2 at 0.2658 0.7500 0.9460
Cr ×2 at 0.5000 0.0000 0.5000
P ×2 at 0.7149 0.7500 0.9839
P ×2 at 0.2257 0.7500 0.2683
P ×2 at 0.8069 0.2500 0.3768
O ×2 at 0.8529 0.2500 0.2387
O ×4 at 0.2398 0.0555 0.9250
O ×2 at 0.2861 0.7500 0.1377
O ×4 at 0.7085 0.0364 0.3984
O ×2 at 0.1545 0.2500 0.1173
O ×2 at 0.3764 0.2500 0.4052
O ×2 at 0.5115 0.7500 0.9103
O ×4 at 0.0999 0.5621 0.2964
O ×2 at 0.0070 0.2500 0.4597
O ×2 at 0.5970 0.2500 0.6194
Volume 227.3 Å³ per formula unit, formation energy -1090 kcal/mol

* * *

# Relaxed crystal structures (±0.9 kcal/mol per atom)

ZnCrP2O7
Space group P-1 (No. 2), 22 atoms in the conventional cell
Cell: a = 5.406 Å, b = 6.411 Å, c = 7.404 Å, α = 80.83 °, β = 86.78 °, γ = 71.97 °
Zn ×2 at 0.3254 0.6554 0.6456; neighbours 6 O at 2.04–2.18 Å
Cr ×2 at 0.7187 0.8411 0.8245; neighbours 5 O at 2.01–2.50 Å
P ×2 at 0.1884 0.6851 0.0906; neighbours 4 O at 1.50–1.59 Å
P ×2 at 0.2233 0.1983 0.6168; neighbours 4 O at 1.50–1.58 Å
O ×2 at 0.0973 0.6905 0.8980; neighbours 1 P at 1.53 Å, 1 Cr at 2.04 Å, 1 Zn at 2.18 Å
O ×2 at 0.3081 0.8631 0.1051; neighbours 1 P at 1.50 Å, 1 Cr at 2.01 Å
O ×2 at 0.3574 0.4544 0.1709; neighbours 1 P at 1.52 Å, 1 Cr at 2.05 Å, 1 Zn at 2.12 Å
O ×2 at 0.6058 0.6515 0.4291; neighbours 1 P at 1.52 Å, 2 Zn at 2.05–2.14 Å
O ×2 at 0.0350 0.2202 0.4679; neighbours 1 P at 1.50 Å, 1 Zn at 2.04 Å, 1 Cr at 2.50 Å
O ×2 at 0.0780 0.2750 0.7979; neighbours 2 P at 1.58 Å
O ×2 at 0.6158 0.0429 0.3242; neighbours 1 P at 1.53 Å, 1 Cr at 2.04 Å, 1 Zn at 2.10 Å
Volume 120.4 Å³ per formula unit, formation energy -601 kcal/mol

---

Zn2Cr5P6O24
Space group P-1 (No. 2), 37 atoms in the conventional cell
Cell: a = 6.271 Å, b = 7.826 Å, c = 9.272 Å, α = 105.47 °, β = 107.43 °, γ = 101.94 °
Zn ×2 at 0.2926 0.3087 0.7984; neighbours 5 O at 1.93–2.10 Å
Cr ×2 at 0.0442 0.2120 0.0219; neighbours 6 O at 1.89–2.08 Å
Cr ×1 at 0.0000 0.5000 0.5000; neighbours 6 O at 2.00–2.39 Å
Cr ×2 at 0.6203 0.0437 0.3928; neighbours 6 O at 1.88–2.02 Å
P ×2 at 0.2221 0.6479 0.2629; neighbours 4 O at 1.49–1.56 Å
P ×2 at 0.6001 0.2638 0.1296; neighbours 4 O at 1.51–1.56 Å
P ×2 at 0.0984 0.0983 0.3346; neighbours 4 O at 1.48–1.56 Å
O ×2 at 0.1185 0.0303 0.6576; neighbours 1 P at 1.55 Å, 1 Cr at 1.99 Å, 1 Zn at 2.07 Å
O ×2 at 0.0756 0.0502 0.1559; neighbours 1 P at 1.55 Å, 2 Cr at 2.00–2.08 Å
O ×2 at 0.3165 0.0443 0.4197; neighbours 1 P at 1.56 Å, 2 Cr at 2.00 Å
O ×2 at 0.2034 0.4468 0.1967; neighbours 1 P at 1.49 Å, 1 Cr at 1.92 Å
O ×2 at 0.1262 0.2966 0.4166; neighbours 1 P at 1.48 Å, 1 Cr at 2.00 Å
O ×2 at 0.4553 0.7707 0.2695; neighbours 1 P at 1.55 Å, 1 Cr at 2.00 Å, 1 Zn at 2.02 Å
O ×2 at 0.2168 0.6985 0.4361; neighbours 1 P at 1.56 Å, 2 Cr at 2.02–2.17 Å
O ×2 at 0.5561 0.1394 0.2244; neighbours 1 P at 1.51 Å, 1 Cr at 1.88 Å
O ×2 at 0.0157 0.6920 0.1557; neighbours 1 P at 1.54 Å, 1 Cr at 1.95 Å, 1 Zn at 2.10 Å
O ×2 at 0.7466 0.2066 0.0339; neighbours 1 P at 1.51 Å, 1 Cr at 1.89 Å
O ×2 at 0.3594 0.2457 0.0028; neighbours 1 P at 1.56 Å, 1 Cr at 2.01 Å, 1 Zn at 2.03 Å
O ×2 at 0.7152 0.4661 0.2482; neighbours 1 P at 1.54 Å, 1 Zn at 1.93 Å, 1 Cr at 2.39 Å
Volume 397.6 Å³ per formula unit, formation energy -2078 kcal/mol

---

Pa2Cr2O5
Space group P1 (No. 1), 9 atoms in the conventional cell
Cell: a = 3.961 Å, b = 3.988 Å, c = 8.698 Å, α = 86.64 °, β = 85.59 °, γ = 89.60 °
Pa ×1 at 0.0418 0.9663 0.7438; neighbours 6 O at 2.17–3.12 Å
Pa ×1 at 0.9638 0.0251 0.2434; neighbours 5 O at 2.14–2.54 Å
Cr ×1 at 0.5136 0.5002 0.9930; neighbours 2 O at 1.98 Å
Cr ×1 at 0.6096 0.4969 0.5100; neighbours 4 O at 2.01 Å
O ×1 at 0.1777 0.4772 0.6481; neighbours 1 Cr at 2.01 Å, 2 Pa at 2.21 Å
O ×1 at 0.9910 0.5138 0.3424; neighbours 1 Cr at 2.02 Å, 2 Pa at 2.17 Å
O ×1 at 0.6927 0.9954 0.5184; neighbours 2 Cr at 2.02 Å, 3 Pa at 2.48–3.12 Å
O ×1 at 0.5286 0.9025 0.8473; neighbours 1 Cr at 1.98 Å, 2 Pa at 2.17–2.20 Å
O ×1 at 0.4813 0.1227 0.1535; neighbours 1 Cr at 1.99 Å, 2 Pa at 2.14–2.17 Å
Volume 136.7 Å³ per formula unit, formation energy -521 kcal/mol

---

Pb2CrO5
Space group C2/m (No. 12), 32 atoms in the conventional cell
Cell: a = 13.959 Å, b = 5.626 Å, c = 7.078 Å, β = 115.14 °
Cr ×4 at 0.3302 0.5000 0.8375; neighbours 4 O at 1.65–1.67 Å
Pb ×4 at 0.0192 0.5000 0.7675; neighbours 7 O at 2.27–3.01 Å
Pb ×4 at 0.3570 0.5000 0.3843; neighbours 9 O at 2.30–3.07 Å
O ×4 at 0.0000 0.2524 0.5000; neighbours 4 Pb at 2.27–2.30 Å
O ×8 at 0.1479 0.2364 0.2763; neighbours 1 Cr at 1.65 Å, 3 Pb at 2.67–3.07 Å
O ×4 at 0.0916 0.0000 0.9077; neighbours 1 Cr at 1.67 Å, 3 Pb at 2.46–3.01 Å
O ×4 at 0.2045 0.5000 0.7995; neighbours 1 Cr at 1.66 Å, 3 Pb at 2.50–3.06 Å
Volume 125.8 Å³ per formula unit, formation energy -279 kcal/mol